Polymorphs of MgMn2V2O7 (calculated, ±1.9 kcal/mol)

A) P1, 146.4 Å³ per formula unit, relative energy 0.3 kcal/mol
   Mg: 6 O at 1.99–2.27 Å
   Mn: 6 O at 2.03–2.37 Å
   V: 5 O at 1.71–2.11 Å
   O: 1 to 2 V at 1.71–2.11 Å, 0 to 1 Mg at 1.99–2.27 Å, 0 to 2 Mn at 2.03–2.37 Å

B) P1, 145.7 Å³ per formula unit, relative energy 0.0 kcal/mol
   Mg: 5 O at 2.02–2.06 Å
   Mn: 5 to 6 O at 2.08–2.22 Å
   V: 5 O at 1.74–2.15 Å
   O: 1 to 2 V at 1.74–2.15 Å, 0 to 1 Mg at 2.02–2.06 Å, 0 to 2 Mn at 2.08–2.22 Å